Crystal structure (calculated, ±0.7 kcal/mol per atom)

### Li5CoMn2O8
Space group P2/m (No. 10), 16 atoms in the conventional cell
Cell: a = 4.859 Å, b = 5.645 Å, c = 4.951 Å, β = 108.67 °
Li ×1 at 0.0000 0.0000 0.5000
Li ×1 at 0.0000 0.5000 0.5000
Li ×1 at 0.5000 0.0000 0.0000
Li ×2 at 0.5000 0.7582 0.5000
Mn ×2 at 0.0000 0.7539 0.0000
Co ×1 at 0.5000 0.5000 0.0000
O ×2 at 0.7802 0.0000 0.7712
O ×2 at 0.7593 0.5000 0.7804
O ×4 at 0.2470 0.7376 0.7760
Volume 128.7 Å³ per formula unit, formation energy -763 kcal/mol